Mg6VW polymorphs (computed, from a machine-learned potential, ±1.2 kcal/mol)

A) Amm2, 152.8 Å³ per formula unit, relative energy 0.0 kcal/mol
   Mg: 8 Mg at 2.82–3.13 Å, 2 V at 2.86–3.33 Å, 2 W at 3.02 Å
   Mg: 10 Mg at 2.93–3.13 Å, 2 V at 2.97 Å
   Mg: 8 Mg at 2.86–3.14 Å, 2 W at 2.91–3.28 Å, 2 V at 3.05 Å
   Mg: 10 Mg at 2.93–3.14 Å, 2 W at 2.96 Å
   V: 2 W at 2.70 Å, 10 Mg at 2.86–3.33 Å
   W: 2 V at 2.70 Å, 10 Mg at 2.91–3.28 Å
B) Amm2, 153.6 Å³ per formula unit, relative energy 13.9 kcal/mol
   Mg: 8 Mg at 2.90–3.06 Å, 2 V at 3.04–3.09 Å, 2 W at 3.06–3.07 Å
   Mg: 8 Mg at 2.84–3.25 Å, 2 W at 2.99 Å, 2 V at 3.01 Å
   Mg: 10 Mg at 2.91–3.22 Å, 2 V at 2.92 Å
   Mg: 10 Mg at 2.88–3.25 Å, 2 W at 2.90 Å
   V: 2 W at 2.91 Å, 10 Mg at 2.92–3.09 Å
   W: 10 Mg at 2.90–3.07 Å, 2 V at 2.91 Å

* * *

Mg6WB polymorphs

1) Cm, 153.2 Å³ per formula unit, relative energy 11.5 kcal/mol; a = 6.252 Å, b = 9.661 Å, c = 5.102 Å, β = 96.2 °
   Mg (0.739, 0.748, 0.535): 1 B at 2.68 Å, 2 W at 2.88 Å, 9 Mg at 2.94–3.44 Å
   Mg (0.563, 0.500, 0.768): 2 B at 2.67–2.79 Å, 8 Mg at 2.80–3.30 Å, 2 W at 3.03–3.60 Å
   Mg (0.454, 0.847, 0.045): 1 B at 2.54 Å, 7 Mg at 2.89–3.44 Å, 2 W at 2.95 Å
   Mg (0.840, 0.000, 0.217): 1 B at 2.35 Å, 6 Mg at 2.80–3.03 Å, 1 W at 2.90 Å
   B (0.718, 0.500, 0.301): 1 W at 2.04 Å, 7 Mg at 2.35–2.79 Å
   W (0.494, 0.000, 0.552): 1 B at 2.04 Å, 11 Mg at 2.88–3.60 Å

2) Pm, 154.5 Å³ per formula unit, relative energy 0.0 kcal/mol; a = 7.296 Å, b = 3.189 Å, c = 7.357 Å, β = 115.5 °
   Mg (0.741, 0.500, 0.548): 2 B at 2.50 Å, 1 W at 2.99 Å, 10 Mg at 3.02–3.28 Å
   Mg (0.903, 0.500, 0.234): 2 B at 2.51 Å, 1 W at 2.95 Å, 10 Mg at 3.02–3.34 Å
   Mg (0.227, 0.500, 0.676): 1 W at 2.90 Å, 10 Mg at 3.01–3.25 Å
   Mg (0.070, 0.000, 0.936): 10 Mg at 2.94–3.34 Å, 2 W at 3.02 Å
   Mg (0.336, 0.000, 0.371): 1 B at 2.73 Å, 2 W at 2.93 Å, 10 Mg at 2.94–3.33 Å
   Mg (0.614, 0.000, 0.867): 1 B at 2.79 Å, 2 W at 2.95 Å, 10 Mg at 3.01–3.33 Å
   B (0.649, 0.000, 0.260): 2 W at 2.08 Å, 6 Mg at 2.50–2.79 Å
   W (0.460, 0.500, 0.109): 2 B at 2.08 Å, 9 Mg at 2.90–3.02 Å, 2 W at 3.19 Å

* * *

Mg6WBi polymorphs (±7 meV/atom)

a) Amm2, 167.1 Å³ per formula unit, relative energy 49 meV/atom
   Mg: 8 Mg at 2.99–3.13 Å, 2 Bi at 3.07–3.12 Å, 2 W at 3.07–3.11 Å
   Mg: 8 Mg at 2.84–3.25 Å, 2 W at 3.05 Å, 2 Bi at 3.16 Å
   Mg: 10 Mg at 2.93–3.25 Å, 2 W at 3.08 Å
   Mg: 10 Mg at 2.99–3.19 Å, 2 Bi at 3.14 Å
   Bi: 2 W at 3.03 Å, 10 Mg at 3.07–3.16 Å
   W: 2 Bi at 3.03 Å, 10 Mg at 3.05–3.11 Å
b) Amm2, 165.8 Å³ per formula unit, relative energy 0 meV/atom
   Mg: 2 W at 2.95–3.14 Å, 8 Mg at 3.02–3.23 Å, 2 Bi at 3.13 Å
   Mg: 10 Mg at 3.04–3.13 Å, 2 W at 3.13 Å
   Mg: 8 Mg at 2.94–3.31 Å, 2 Bi at 2.95–3.15 Å, 2 W at 3.02 Å
   Mg: 10 Mg at 3.03–3.11 Å, 2 Bi at 3.13 Å
   Bi: 10 Mg at 2.95–3.15 Å, 2 W at 3.12 Å
   W: 10 Mg at 2.95–3.14 Å, 2 Bi at 3.12 Å

* * *

Mg6WC polymorphs (±5 kJ/mol)

a) Cmmm, 159.1 Å³ per formula unit, relative energy 0.0 kJ/mol; a = 8.016 Å, b = 9.436 Å, c = 4.208 Å
   Mg: 8 Mg at 2.91–3.17 Å, 2 W at 3.01–3.10 Å, 0 to 1 C at 2.15–2.23 Å
   W: 2 C at 2.10 Å, 12 Mg at 3.01–3.10 Å
   C: 2 W at 2.10 Å, 4 Mg at 2.15–2.23 Å
b) P1, 149.9 Å³ per formula unit, relative energy 3.5 kJ/mol; a = 5.456 Å, b = 5.777 Å, c = 10.848 Å, α = 79.8 °, β = 78.4 °, γ = 64.2 °
   Mg: 0 to 1 C at 2.17–2.42 Å, 1 to 2 W at 2.91–3.42 Å, 8 to 10 Mg at 2.83–3.47 Å
   W: 1 C at 1.88 Å, 11 to 12 Mg at 2.91–3.42 Å
   C: 1 W at 1.88 Å, 5 Mg at 2.17–2.42 Å